Reactions of solids, 0 K (computed)

2 CdF2 + HfBr4 = 2 CdBr2 + HfF4
Formation energies (kJ/mol): CdF2 -705; HfBr4 -709; CdBr2 -305; HfF4 -1941.
ΔE = 2×(-305) + 1×(-1941) − 2×(-705) − 1×(-709) = -432 ± 8 kJ/mol

2 CsI + BeS = Cs2S + BeI2
Formation energies (kJ/mol): CsI -348; BeS -258; Cs2S -361; BeI2 -210.
ΔE = 1×(-361) + 1×(-210) − 2×(-348) − 1×(-258) = 383 ± 13 kJ/mol

---

LaI3 + LuF3 → LaF3 + LuI3   0.77 ± 0.06 eV
6 KBr + Al2S3 → 3 K2S + 2 AlBr3   9.09 ± 0.4 eV
BeCl2 + CdO → BeO + CdCl2   −2.56 ± 0.08 eV
GaF3 + YI3 → GaI3 + YF3   −2.00 ± 0.06 eV
Sr3N2 + 3 ZnCl2 → 3 SrCl2 + Zn3N2   −10.25 ± 0.5 eV
Be3N2 + 2 ScI3 → 3 BeI2 + 2 ScN   1.55 ± 0.4 eV
3 NaCl + NdI3 → 3 NaI + NdCl3   −0.78 ± 0.07 eV
3 Ag2O + 2 ScI3 → 6 AgI + Sc2O3   −12.33 ± 0.3 eV